Rb3M in I4/mmm (No. 139): M = Pm, Sm, Tb, Tm and Lu (calculated, ±1.2 kcal/mol per atom)

| compound | a (Å) | c (Å) | M–Rb distance (Å) | formation energy (kcal/mol) |
| --- | --- | --- | --- | --- |
| Rb3Pm | 6.647 | 13.487 | 4.70 | 43 |
| Rb3Sm | 6.739 | 13.402 | 4.75 | 21 |
| Rb3Tb | 6.316 | 12.773 | 4.47 | 56 |
| Rb3Tm | 6.629 | 13.276 | 4.69 | 31 |
| Rb3Lu | 6.382 | 12.631 | 4.49 | 56 |

Relaxed crystal structures (±5 kJ/mol per atom)

### Rb
Space group C2/m (No. 12), 8 atoms in the conventional cell
Cell: a = 9.891 Å, b = 14.377 Å, c = 4.947 Å, β = 93.01 °
Rb ×4; neighbours 12 Rb at 4.94–5.09 Å
Rb ×4; neighbours 12 Rb at 4.95–5.09 Å
Volume 87.8 Å³ per formula unit, formation energy 0 kJ/mol

### MnP4O11
Space group P2_1/c (No. 14), 64 atoms in the conventional cell
Cell: a = 8.209 Å, b = 12.411 Å, c = 11.335 Å, β = 131.21 °
Mn ×4; neighbours 6 O at 2.13–2.20 Å
P ×4; neighbours 4 O at 1.45–1.59 Å
P ×4; neighbours 4 O at 1.45–1.58 Å
P ×4; neighbours 4 O at 1.46–1.62 Å
P ×4; neighbours 4 O at 1.47–1.63 Å
O ×4; neighbours 2 P at 1.58 Å
O ×4; neighbours 1 P at 1.47 Å, 1 Mn at 2.13 Å
O ×4; neighbours 1 P at 1.47 Å, 1 Mn at 2.14 Å
O ×4; neighbours 1 P at 1.46 Å, 1 Mn at 2.14 Å
O ×4; neighbours 2 P at 1.56–1.63 Å
O ×4; neighbours 2 P at 1.55–1.62 Å
O ×4; neighbours 1 P at 1.45 Å, 1 Mn at 2.20 Å
O ×4; neighbours 1 P at 1.47 Å, 1 Mn at 2.13 Å
O ×4; neighbours 1 P at 1.45 Å, 1 Mn at 2.18 Å
O ×4; neighbours 2 P at 1.56–1.62 Å
O ×4; neighbours 2 P at 1.56–1.63 Å
Volume 217.2 Å³ per formula unit, formation energy -3689 kJ/mol

### ReC
Space group P-6m2 (No. 187), 2 atoms in the conventional cell
Cell: a = 2.860 Å, c = 2.800 Å
Re ×1; neighbours 6 C at 2.16 Å, 8 Re at 2.80–2.86 Å
C ×1; neighbours 6 Re at 2.16 Å
Volume 19.8 Å³ per formula unit, formation energy 46 kJ/mol
Same arrangement of atoms: WN, TcB

### NbMo2Re
Space group Fm-3m (No. 225), 16 atoms in the conventional cell
Cell: a = 6.314 Å
Nb ×4; neighbours 8 Mo at 2.73 Å, 6 Re at 3.16 Å
Re ×4; neighbours 8 Mo at 2.73 Å, 6 Nb at 3.16 Å
Mo ×8; neighbours 4 Re at 2.73 Å, 4 Nb at 2.73 Å, 6 Mo at 3.16 Å
Volume 62.9 Å³ per formula unit, formation energy -38 kJ/mol
Same arrangement of atoms: YbPd2Cd, Ti2CrIr, Rh2ZnGe, YbAg2Sn

### CaMg6YO8
Space group P4/mmm (No. 123), 16 atoms in the conventional cell
Cell: a = 4.465 Å, c = 8.935 Å
Ca ×1; neighbours 6 O at 2.23–2.25 Å
Y ×1; neighbours 6 O at 2.21–2.23 Å
Mg ×1; neighbours 6 O at 2.18–2.23 Å
Mg ×1; neighbours 6 O at 2.23–2.29 Å
Mg ×4; neighbours 6 O at 2.15–2.32 Å
O ×2; neighbours 1 Y at 2.21 Å, 4 Mg at 2.24 Å, 1 Ca at 2.25 Å
O ×2; neighbours 6 Mg at 2.18–2.29 Å
O ×2; neighbours 4 Mg at 2.15–2.23 Å, 2 Ca at 2.23 Å
O ×2; neighbours 4 Mg at 2.23–2.32 Å, 2 Y at 2.23 Å
Volume 178.2 Å³ per formula unit, formation energy -4478 kJ/mol
Same arrangement of atoms: CaMg6BiO8, SrCaMg6O8, Mg6CoNbO8, LiMg6FeO8

### DyCoC2
Space group Amm2 (No. 38), 8 atoms in the conventional cell
Cell: a = 3.511 Å, b = 4.500 Å, c = 6.010 Å
Dy ×2; neighbours 8 C at 2.62–2.64 Å, 8 Co at 2.90–4.09 Å, 8 Dy at 3.51–4.50 Å
Co ×2; neighbours 4 C at 1.94–1.98 Å, 8 Dy at 2.90–4.09 Å
C ×4; neighbours 1 C at 1.38 Å, 2 Co at 1.94–1.98 Å, 4 Dy at 2.62–2.64 Å
Volume 47.5 Å³ per formula unit, formation energy -155 kJ/mol

Relaxed crystal structures (±0.05 eV/atom)

Rb2H25B10N5
Space group Pnma (No. 62), 168 atoms in the conventional cell
Cell: a = 13.797 Å, b = 8.542 Å, c = 13.846 Å
Rb ×8 at 0.9228 0.5097 0.8425; neighbours 5 H at 2.93–3.13 Å, 4 N at 3.06–3.23 Å, 8 B at 3.39–3.75 Å
B ×4 at 0.8228 0.2500 0.6653; neighbours 1 H at 1.19 Å, 4 B at 1.69 Å, 2 Rb at 3.58 Å
B ×4 at 0.5861 0.2500 0.5389; neighbours 1 H at 1.19 Å, 4 B at 1.69 Å, 4 Rb at 3.41–3.56 Å
B ×8 at 0.7218 0.3573 0.6862; neighbours 1 H at 1.20 Å, 5 B at 1.69–1.83 Å, 1 Rb at 3.75 Å
B ×8 at 0.7841 0.3572 0.5697; neighbours 1 H at 1.20 Å, 5 B at 1.70–1.83 Å
B ×4 at 0.7006 0.2500 0.4941; neighbours 1 H at 1.20 Å, 5 B at 1.70–1.83 Å, 2 Rb at 3.39 Å
B ×8 at 0.6562 0.4014 0.5763; neighbours 1 H at 1.20 Å, 5 B at 1.70–1.83 Å, 2 Rb at 3.50–3.53 Å
B ×4 at 0.6125 0.2500 0.6584; neighbours 1 H at 1.20 Å, 5 B at 1.69–1.82 Å, 2 Rb at 3.43 Å
H ×4 at 0.8988 0.2500 0.7060; neighbours 1 B at 1.19 Å, 2 Rb at 2.93 Å
H ×4 at 0.5095 0.2500 0.4991; neighbours 1 B at 1.19 Å, 2 Rb at 3.13 Å
H ×8 at 0.7198 0.4510 0.7506; neighbours 1 B at 1.20 Å, 1 Rb at 3.12 Å
H ×8 at 0.8361 0.4522 0.5329; neighbours 1 B at 1.20 Å
H ×4 at 0.7153 0.2500 0.4088; neighbours 1 B at 1.20 Å, 2 Rb at 2.95 Å
H ×8 at 0.6300 0.5328 0.5622; neighbours 1 B at 1.20 Å
H ×4 at 0.5480 0.2500 0.7162; neighbours 1 B at 1.20 Å, 2 Rb at 2.93 Å
H ×8 at 0.0758 0.4047 0.6598; neighbours 1 N at 1.01 Å
H ×8 at 0.0660 0.5444 0.5810; neighbours 1 N at 1.01 Å
H ×8 at 0.9723 0.4347 0.6062; neighbours 1 N at 1.02 Å
H ×4 at 0.1354 0.7500 0.8425; neighbours 1 N at 1.01 Å
H ×8 at 0.0889 0.6557 0.7510; neighbours 1 N at 1.02 Å
H ×8 at 0.8102 0.6548 0.6644; neighbours 1 N at 1.02 Å
H ×4 at 0.9119 0.7500 0.6541; neighbours 1 N at 1.02 Å
H ×8 at 0.7567 0.3447 0.9649; neighbours 1 N at 1.02 Å
H ×4 at 0.7358 0.2500 0.8647; neighbours 1 N at 1.01 Å
N ×8 at 0.0305 0.4896 0.6355; neighbours 3 H at 1.01 Å, 1 Rb at 3.23 Å
N ×4 at 0.0799 0.7500 0.7948; neighbours 3 H at 1.01 Å, 2 Rb at 3.06 Å
N ×4 at 0.8470 0.7500 0.6887; neighbours 3 H at 1.02 Å, 2 Rb at 3.14 Å
N ×4 at 0.7771 0.2500 0.9253; neighbours 3 H at 1.01 Å, 2 Rb at 3.21 Å
Volume 407.9 Å³ per formula unit, formation energy -0.313 eV/atom

Rb2CuMoI6
Space group Fm-3m (No. 225), 40 atoms in the conventional cell
Cell: a = 11.261 Å
Rb ×8 at 0.2500 0.2500 0.7500; neighbours 12 I at 3.98 Å
Cu ×4 at 0.0000 0.0000 0.5000; neighbours 6 I at 2.84 Å
Mo ×4 at 0.0000 0.0000 0.0000; neighbours 6 I at 2.79 Å
I ×24 at 0.2480 0.0000 0.0000; neighbours 1 Mo at 2.79 Å, 1 Cu at 2.84 Å, 4 Rb at 3.98 Å
Volume 357.0 Å³ per formula unit, formation energy -0.781 eV/atom

Crystal structures of RbAlH8N4 (±2 kcal/mol)

1) P4/n, 132.4 Å³ per formula unit, energy above the lowest 0.3 kcal/mol; a = 7.292 Å, c = 4.982 Å; origin choice 2
   Rb (0.250, 0.250, 0.665): 12 N at 3.26–3.77 Å
   Al (0.750, 0.250, 0.000): 4 N at 1.85 Å
   H (0.464, 0.416, 0.185): 1 N at 1.01 Å
   H (0.617, 0.117, 0.579): 1 N at 1.01 Å
   N (0.841, 0.424, 0.763): 2 H at 1.01 Å, 1 Al at 1.85 Å, 3 Rb at 3.26–3.77 Å

2) P4/n, 136.9 Å³ per formula unit, energy above the lowest 0.0 kcal/mol; a = 7.224 Å, c = 5.247 Å; origin choice 2
   Rb (0.750, 0.750, 0.761): 12 N at 3.12–3.77 Å
   Al (0.250, 0.750, 0.000): 4 N at 1.85 Å
   H (0.534, 0.924, 0.192): 1 N at 1.01 Å
   H (0.789, 0.069, 0.399): 1 N at 1.01 Å
   N (0.648, 0.417, 0.228): 2 H at 1.01 Å, 1 Al at 1.85 Å, 3 Rb at 3.12–3.77 Å

Crystal structures of RbMg6AlO8 (±10 kJ/mol)

A) Pm, 207.2 Å³ per formula unit, energy above the lowest 0.0 kJ/mol
   Rb: 6 O at 2.57–3.31 Å
   Mg: 4 O at 1.94–2.17 Å
   Al: 4 O at 1.73–1.82 Å
   O: 0 to 1 Al at 1.73–1.82 Å, 2 to 4 Mg at 1.94–2.17 Å, 0 to 2 Rb at 2.57–3.31 Å
B) Pm, 220.2 Å³ per formula unit, energy above the lowest 194.7 kJ/mol
   Rb: 8 O at 2.59–3.56 Å
   Mg: 4 O at 1.88–2.36 Å
   Al: 4 O at 1.77–1.80 Å
   O: 0 to 1 Al at 1.77–1.80 Å, 2 to 4 Mg at 1.88–2.36 Å, 0 to 2 Rb at 2.59–3.56 Å

Crystal structures of RbAl6H20N5F24 (±40 kJ/mol)

a) P1, 558.9 Å³ per formula unit, energy above the lowest 16.5 kJ/mol
   Rb: 10 F at 2.60–2.99 Å, 1 H at 2.63 Å, 2 N at 3.36–3.42 Å
   Al: 5 to 6 F at 1.64–1.97 Å, 0 to 1 H at 1.55 Å
   H: 0 to 1 N at 1.02–1.04 Å, 0 to 1 H at 0.74 Å, 0 to 1 F at 0.94–0.97 Å, 0 to 1 Al at 1.55 Å, 0 to 1 Rb at 2.63 Å
   N: 1 to 4 H at 1.02–1.04 Å, 0 to 2 Rb at 3.36–3.42 Å
   F: 0 to 2 Al at 1.64–1.97 Å, 0 to 1 H at 0.94–0.97 Å, 0 to 2 Rb at 2.60–2.99 Å

b) P1, 570.1 Å³ per formula unit, energy above the lowest 1.2 kJ/mol
   Rb: 10 F at 2.71–3.10 Å, 2 N at 3.28–3.81 Å
   Al: 5 to 6 F at 1.64–1.94 Å, 0 to 1 H at 1.57 Å
   H: 0 to 1 N at 1.01–1.03 Å, 0 to 1 H at 0.74 Å, 0 to 1 F at 0.94–1.02 Å, 0 to 1 Al at 1.57 Å
   N: 1 to 4 H at 1.01–1.03 Å, 0 to 2 Rb at 3.28–3.81 Å
   F: 0 to 2 Al at 1.64–1.94 Å, 0 to 1 H at 0.94–1.02 Å, 0 to 2 Rb at 2.71–3.10 Å

c) P1, 604.5 Å³ per formula unit, energy above the lowest 0.3 kJ/mol
   Rb: 10 F at 2.71–3.15 Å, 2 N at 3.25–3.73 Å
   Al: 5 to 6 F at 1.64–1.91 Å, 0 to 1 H at 1.57 Å
   H: 0 to 1 N at 1.01–1.04 Å, 0 to 1 F at 0.94–1.01 Å, 0 to 1 Al at 1.57 Å
   N: 1 to 4 H at 1.01–1.04 Å, 0 to 2 Rb at 3.25–3.73 Å
   F: 0 to 2 Al at 1.64–1.91 Å, 0 to 2 Rb at 2.71–3.15 Å, 0 to 1 H at 0.94–1.01 Å

d) P1, 565.5 Å³ per formula unit, energy above the lowest 0.0 kJ/mol
   Rb: 10 F at 2.74–3.21 Å, 1 N at 3.31 Å
   Al: 5 to 6 F at 1.65–2.00 Å, 0 to 1 H at 1.56 Å
   H: 0 to 1 N at 1.01–1.03 Å, 0 to 1 F at 0.94–0.99 Å, 0 to 1 Al at 1.56 Å
   N: 1 to 4 H at 1.01–1.03 Å, 0 to 1 Rb at 3.31 Å
   F: 0 to 2 Al at 1.65–2.00 Å, 0 to 1 H at 0.94–0.99 Å, 0 to 2 Rb at 2.74–3.21 Å

Rb2XAlF6 in Fm-3m (No. 225): X = Li, Na and Cs (±0.03 eV per atom)

| compound | a (Å) | energy of formation (eV per formula unit) |
| --- | --- | --- |
| Rb2LiAlF6 | 8.021 | -34.87 |
| Rb2NaAlF6 | 8.226 | -34.99 |
| Rb2CsAlF6 | 9.075 | -33.90 |

RbK2AlT6 in Fm-3m (No. 225): T = F, Cl and I (±0.03 eV/atom)

RbK2AlF6: a 8.730 Å; T–Al distance 1.80 Å; formation energy -3.400 eV/atom. RbK2AlCl6: a 10.580 Å; T–Al distance 2.30 Å; formation energy -2.051 eV/atom. RbK2AlI6: a 12.112 Å; T–Al distance 2.72 Å; formation energy -1.198 eV/atom.

Relaxed crystal structure (±3 kJ/mol per atom)

Rb8NaBaAl11Si13O48
Space group P1 (No. 1), 82 atoms in the conventional cell
Cell: a = 12.047 Å, b = 12.078 Å, c = 12.169 Å, α = 91.11 °, β = 90.34 °, γ = 91.23 °
Rb: neighbours 4 to 8 O at 2.66–3.69 Å
Ba: neighbours 6 O at 2.55–3.60 Å
Na: neighbours 4 O at 2.25–2.49 Å
Al: neighbours 4 O at 1.69–1.81 Å
Si: neighbours 4 O at 1.56–1.67 Å
O: neighbours 0 to 2 Si at 1.56–1.67 Å, 0 to 2 Al at 1.69–1.81 Å, 0 to 3 Rb at 2.66–3.69 Å, 0 to 1 Na at 2.25–2.49 Å, 0 to 1 Ba at 2.55–3.60 Å
Volume 1770.0 Å³ per formula unit, formation energy -24209 kJ/mol

Crystal structures of RbAlF4 (±0.9 kcal/mol)

a) P4/mbm, 80.7 Å³ per formula unit, relative energy 0.2 kcal/mol; a = 5.080 Å, c = 6.256 Å
   Rb: 12 F at 2.89–3.46 Å
   Al: 6 F at 1.76–1.83 Å
   F: 1 to 2 Al at 1.76–1.83 Å, 2 to 4 Rb at 2.89–3.46 Å
b) I4/mcm, 84.0 Å³ per formula unit, relative energy 1.0 kcal/mol; a = 11.615 Å, c = 12.449 Å
   Rb: 13 to 16 F at 2.69–3.61 Å
   Al: 6 F at 1.74–1.86 Å
   F: 1 to 2 Al at 1.74–1.86 Å, 2 to 4 Rb at 2.69–3.61 Å
c) Pmmn, 80.3 Å³ per formula unit, relative energy 0.0 kcal/mol; a = 7.177 Å, b = 7.194 Å, c = 6.223 Å
   Rb: 10 to 12 F at 2.85–3.38 Å
   Al: 6 F at 1.75–1.83 Å
   F: 1 to 2 Al at 1.75–1.83 Å, 1 to 4 Rb at 2.85–3.38 Å
d) P4/mmm, 82.5 Å³ per formula unit, relative energy 0.7 kcal/mol; a = 3.636 Å, c = 6.239 Å
   Rb: 16 F at 2.91–3.61 Å
   Al: 6 F at 1.76–1.82 Å
   F: 1 to 2 Al at 1.76–1.82 Å, 4 Rb at 2.91–3.61 Å